K2RAsCl6 (Fm-3m), R = Na, Rb and Cs (calculated, ±0.03 eV per atom)

- K2NaAsCl6: a 10.209 Å, volume per formula unit 266.0 Å³, R–Cl distance 2.65 Å, energy of formation −16.01 eV per formula unit
- K2RbAsCl6: a 10.899 Å, volume per formula unit 323.7 Å³, R–Cl distance 2.99 Å, energy of formation −15.57 eV per formula unit
- K2CsAsCl6: a 11.212 Å, volume per formula unit 352.3 Å³, R–Cl distance 3.14 Å, energy of formation −15.27 eV per formula unit

---

K2MAsF6 (Fm-3m), M = Na, Rb and Cs

compound,a (Å),volume per formula unit (Å³),M–F distance (Å),formation energy from the elements (eV per formula unit)
K2NaAsF6,8.467,151.8,2.20,−26.46
K2RbAsF6,9.207,195.1,2.57,−25.39
K2CsAsF6,9.520,215.7,2.73,−24.86